## Relaxed crystal structure (calculated, from a machine-learned potential, ±0.7 kcal/mol per atom)

Sr4LaMn5O13
Space group C2/m (No. 12), 92 atoms in the conventional cell
Cell: a = 17.309 Å, b = 7.552 Å, c = 8.683 Å, β = 90.74 °
Sr ×8 at 0.6563 0.2503 0.8981
Sr ×8 at 0.9444 0.2502 0.7073
La ×4 at 0.7500 0.2500 0.5000
Mn ×2 at 0.0000 0.5000 0.0000
Mn ×2 at 0.0000 0.0000 0.0000
Mn ×4 at 0.8022 0.0000 0.8019
Mn ×4 at 0.9024 0.5000 0.3941
Mn ×4 at 0.8023 0.5000 0.8027
Mn ×4 at 0.5979 0.5000 0.6051
O ×4 at 0.7518 0.0000 0.9923
O ×4 at 0.7073 0.0000 0.6885
O ×4 at 0.7070 0.5000 0.6886
O ×8 at 0.5835 0.2507 0.5894
O ×4 at 0.5431 0.0000 0.7997
O ×4 at 0.5441 0.5000 0.7996
O ×4 at 0.9017 0.0000 0.9097
O ×4 at 0.9011 0.5000 0.9126
O ×4 at 0.8570 0.0000 0.5946
O ×4 at 0.8591 0.5000 0.5902
O ×8 at 0.8011 0.2491 0.7912
Volume 283.7 Å³ per formula unit, formation energy -1417 kcal/mol